## Relaxed crystal structures (calculated, machine-learned potential, ±0.05 eV per atom)

As2N4S5O2F12
Space group P1 (No. 1), 50 atoms in the conventional cell
Cell: a = 9.544 Å, b = 9.843 Å, c = 10.197 Å, α = 83.68 °, β = 87.41 °, γ = 65.06 °
As ×1 at 0.5150 0.1807 0.3794; neighbours 3 F at 1.71 Å
As ×1 at 0.7574 0.3789 0.9753; neighbours 2 F at 1.71–1.74 Å, 1 S at 2.39 Å
As ×1 at 0.2507 0.6386 0.0033; neighbours 3 F at 1.71–1.73 Å
As ×1 at 0.3817 0.8687 0.6680; neighbours 2 F at 1.72–1.75 Å, 1 N at 1.84 Å
S ×1 at 0.8244 0.8239 0.1216; neighbours 2 N at 1.55–1.66 Å, 1 F at 1.61 Å
S ×1 at 0.8005 0.3437 0.3438; neighbours 1 O at 1.48 Å, 1 N at 1.69 Å
S ×1 at 0.4259 0.3790 0.7039; neighbours 1 O at 1.45 Å, 1 N at 1.54 Å
S ×1 at 0.3329 0.6457 0.5383; neighbours 3 N at 1.53–1.83 Å
S ×1 at 0.0202 0.0629 0.3105; neighbours 1 N at 1.52 Å, 2 F at 1.57 Å
S ×1 at 0.1222 0.1688 0.8863; neighbours 1 S at 1.92 Å
S ×1 at 0.5498 0.0090 0.9741; neighbours 1 N at 1.53 Å, 1 F at 1.62 Å
S ×1 at 0.9147 0.0419 0.7141; neighbours 1 O at 1.42 Å, 2 F at 1.59 Å
S ×1 at 0.0177 0.3540 0.9651; neighbours 1 F at 1.67 Å, 1 S at 1.92 Å, 1 As at 2.39 Å
S ×1 at 0.4726 0.7366 0.2968; neighbours 1 O at 1.44 Å, 1 F at 1.58 Å, 1 N at 1.78 Å
N ×1 at 0.3539 0.4680 0.5721; neighbours 2 S at 1.54–1.67 Å
N ×1 at 0.9179 0.8327 0.9946; neighbours 1 F at 1.43 Å, 1 S at 1.55 Å
N ×1 at 0.9592 0.5058 0.6264; neighbours 2 F at 1.37 Å, 1 N at 1.47 Å
N ×1 at 0.9923 0.6241 0.5492; neighbours 2 F at 1.36–1.38 Å, 1 N at 1.47 Å
N ×1 at 0.8483 0.1659 0.3076; neighbours 2 S at 1.52–1.69 Å
N ×1 at 0.4542 0.5835 0.3938; neighbours 1 F at 1.43 Å, 2 S at 1.78–1.83 Å
N ×1 at 0.4406 0.6751 0.6273; neighbours 1 S at 1.53 Å, 1 As at 1.84 Å
N ×1 at 0.6370 0.8941 0.0892; neighbours 2 S at 1.53–1.66 Å
O ×1 at 0.3506 0.8744 0.3335; neighbours 1 S at 1.44 Å
O ×1 at 0.7180 0.4429 0.2268; neighbours 1 S at 1.48 Å
O ×1 at 0.0505 0.9124 0.6893; neighbours 1 S at 1.42 Å
O ×1 at 0.4388 0.2268 0.7097; neighbours 1 S at 1.45 Å
F ×1 at 0.7513 0.3674 0.8073; neighbours 1 As at 1.74 Å
F ×1 at 0.6231 0.9909 0.3755; neighbours 1 As at 1.72 Å
F ×1 at 0.1776 0.5297 0.0997; neighbours 1 As at 1.71 Å
F ×1 at 0.9678 0.6160 0.4183; neighbours 1 N at 1.38 Å
F ×1 at 0.3449 0.1651 0.4149; neighbours 1 As at 1.71 Å
F ×1 at 0.6198 0.1333 0.9509; neighbours 1 S at 1.62 Å
F ×1 at 0.7808 0.0373 0.6307; neighbours 1 S at 1.59 Å
F ×1 at 0.0363 0.3120 0.1284; neighbours 1 S at 1.67 Å
F ×1 at 0.1887 0.6114 0.8566; neighbours 1 As at 1.72 Å
F ×1 at 0.9245 0.1737 0.6142; neighbours 1 S at 1.59 Å
F ×1 at 0.4848 0.2161 0.2122; neighbours 1 As at 1.71 Å
F ×1 at 0.8674 0.7500 0.5787; neighbours 1 N at 1.36 Å
F ×1 at 0.0712 0.3795 0.5795; neighbours 1 N at 1.37 Å
F ×1 at 0.8255 0.5123 0.5760; neighbours 1 N at 1.37 Å
F ×1 at 0.0511 0.9888 0.1762; neighbours 1 S at 1.58 Å
F ×1 at 0.4300 0.4893 0.9906; neighbours 1 As at 1.73 Å
F ×1 at 0.8526 0.8068 0.8816; neighbours 1 N at 1.43 Å
F ×1 at 0.0258 0.9137 0.3889; neighbours 1 S at 1.57 Å
F ×1 at 0.8353 0.6567 0.1581; neighbours 1 S at 1.61 Å
F ×1 at 0.6187 0.7133 0.3784; neighbours 1 S at 1.58 Å
F ×1 at 0.3683 0.8243 0.8378; neighbours 1 As at 1.75 Å
F ×1 at 0.6781 0.5718 0.9590; neighbours 1 As at 1.71 Å
F ×1 at 0.5682 0.8505 0.6797; neighbours 1 As at 1.72 Å
F ×1 at 0.3610 0.5515 0.3066; neighbours 1 N at 1.43 Å
Volume 431.7 Å³ per formula unit, formation energy -21.48 eV per formula unit

---

Ru3In
Space group P6_3/mmc (No. 194), 8 atoms in the conventional cell
Cell: a = 5.553 Å, c = 4.463 Å
In ×2 at 0.6667 0.3333 0.7500; neighbours 12 Ru at 2.76–2.78 Å
Ru ×6 at 0.1651 0.3303 0.7500; neighbours 8 Ru at 2.74–2.80 Å, 4 In at 2.76–2.78 Å
Volume 59.6 Å³ per formula unit, formation energy 1.01 eV per formula unit
Same arrangement of atoms: MgHf3, Sc3In, Ti3Al, MgGa3

---

NaPbN
Space group Pnma (No. 62), 12 atoms in the conventional cell
Cell: a = 11.132 Å, b = 3.413 Å, c = 6.175 Å
Na ×4 at 0.6086 0.2500 0.9965; neighbours 3 N at 2.44–2.58 Å
Pb ×4 at 0.6262 0.2500 0.5176; neighbours 3 N at 2.30 Å
N ×4 at 0.9619 0.2500 0.2104; neighbours 3 Pb at 2.30 Å, 3 Na at 2.44–2.58 Å
Volume 58.7 Å³ per formula unit, formation energy 0.76 eV per formula unit

---

Fe2V4O13
Space group P2_1/c (No. 14), 76 atoms in the conventional cell
Cell: a = 8.313 Å, b = 9.355 Å, c = 14.593 Å, β = 102.85 °
V ×4 at 0.0016 0.7892 0.4226; neighbours 4 O at 1.65–1.78 Å
V ×4 at 0.6052 0.7718 0.4221; neighbours 4 O at 1.66–1.77 Å
V ×4 at 0.2173 0.7936 0.6584; neighbours 4 O at 1.66–1.77 Å
V ×4 at 0.7069 0.7127 0.6555; neighbours 4 O at 1.66–1.77 Å
Fe ×4 at 0.4311 0.4971 0.7534; neighbours 6 O at 1.95–2.02 Å
Fe ×4 at 0.0499 0.4977 0.7286; neighbours 6 O at 1.96–2.03 Å
O ×4 at 0.5904 0.7365 0.5391; neighbours 2 V at 1.77 Å
O ×4 at 0.7998 0.8512 0.4240; neighbours 2 V at 1.77 Å
O ×4 at 0.1262 0.8060 0.5367; neighbours 2 V at 1.76 Å
O ×4 at 0.2337 0.6130 0.6934; neighbours 1 V at 1.76 Å, 2 Fe at 2.00–2.03 Å
O ×4 at 0.2492 0.3794 0.7878; neighbours 1 V at 1.77 Å, 2 Fe at 2.02 Å
O ×4 at 0.0719 0.6122 0.8458; neighbours 1 V at 1.65 Å, 1 Fe at 1.99 Å
O ×4 at 0.0145 0.3798 0.6132; neighbours 1 V at 1.66 Å, 1 Fe at 1.98 Å
O ×4 at 0.5927 0.3598 0.8230; neighbours 1 V at 1.66 Å, 1 Fe at 1.97 Å
O ×4 at 0.4087 0.3803 0.6373; neighbours 1 V at 1.66 Å, 1 Fe at 1.99 Å
O ×4 at 0.8881 0.6358 0.6565; neighbours 1 V at 1.67 Å, 1 Fe at 1.99 Å
O ×4 at 0.4597 0.6146 0.8697; neighbours 1 V at 1.66 Å, 1 Fe at 1.99 Å
O ×4 at 0.8909 0.3826 0.7771; neighbours 1 V at 1.66 Å, 1 Fe at 1.96 Å
O ×4 at 0.6027 0.6099 0.7149; neighbours 1 V at 1.66 Å, 1 Fe at 1.95 Å
Volume 276.6 Å³ per formula unit, formation energy -41.04 eV per formula unit

---

Li2FeF5
Space group Pnma (No. 62), 32 atoms in the conventional cell
Cell: a = 7.375 Å, b = 5.325 Å, c = 9.412 Å
Li ×4 at 0.9148 0.7500 0.2837; neighbours 3 F at 1.83–1.87 Å
Li ×4 at 0.0737 0.2500 0.4283; neighbours 5 F at 1.80–2.06 Å
Fe ×4 at 0.1798 0.2500 0.0490; neighbours 6 F at 1.86–1.93 Å
F ×4 at 0.0000 0.5000 0.0000; neighbours 2 Fe at 1.93 Å
F ×4 at 0.1111 0.2500 0.2388; neighbours 1 Li at 1.80 Å, 1 Fe at 1.86 Å
F ×8 at 0.1373 0.0033 0.5816; neighbours 3 Li at 1.87–2.06 Å, 1 Fe at 1.93 Å
F ×4 at 0.2399 0.7500 0.3541; neighbours 1 Li at 1.83 Å, 1 Fe at 1.93 Å
Volume 92.4 Å³ per formula unit, formation energy -22.77 eV per formula unit

---

Rb7VN4
Space group Pa-3 (No. 205), 96 atoms in the conventional cell
Cell: a = 13.148 Å
Rb ×8 at 0.8669 0.1331 0.6331; neighbours 4 N at 2.93–3.15 Å
Rb ×24 at 0.8575 0.0903 0.8866; neighbours 3 N at 2.67–3.20 Å
Rb ×24 at 0.9146 0.3302 0.8798; neighbours 4 N at 2.72–3.53 Å
V ×8 at 0.6567 0.3433 0.8433; neighbours 4 N at 1.85–1.89 Å
N ×8 at 0.7381 0.2619 0.7619; neighbours 1 V at 1.85 Å, 7 Rb at 2.93–3.20 Å
N ×24 at 0.5841 0.4389 0.7641; neighbours 1 V at 1.89 Å, 6 Rb at 2.67–3.53 Å
Volume 284.1 Å³ per formula unit, formation energy 1.20 eV per formula unit
Same arrangement of atoms: K7VN4

---

Sb9Se4F39
Space group P2_1/c (No. 14), 208 atoms in the conventional cell
Cell: a = 15.428 Å, b = 13.476 Å, c = 16.820 Å, β = 92.43 °
F ×4 at 0.9299 0.5150 0.9701; neighbours 2 Sb at 2.10 Å
F ×4 at 0.9938 0.3312 0.9554; neighbours 1 Sb at 1.89 Å
F ×4 at 0.5637 0.4781 0.9666; neighbours 2 Sb at 2.09–2.12 Å
F ×4 at 0.5141 0.6752 0.9649; neighbours 1 Sb at 1.88 Å
F ×4 at 0.9084 0.4322 0.8302; neighbours 2 Sb at 1.98–2.32 Å
F ×4 at 0.8173 0.4449 0.6917; neighbours 1 Sb at 1.89 Å
F ×4 at 0.7462 0.5060 0.8249; neighbours 2 Sb at 2.09–2.14 Å
F ×4 at 0.5869 0.5878 0.8388; neighbours 1 Sb at 1.96 Å
F ×4 at 0.6601 0.5835 0.6961; neighbours 1 Sb at 1.88 Å
F ×4 at 0.5782 0.7515 0.7471; neighbours 2 Sb at 1.92–2.34 Å
F ×4 at 0.3599 0.8786 0.7647; neighbours 1 Sb at 1.89 Å
F ×4 at 0.4298 0.7024 0.8090; neighbours 1 Sb at 1.88 Å
F ×4 at 0.5137 0.9260 0.7050; neighbours 1 Sb at 1.86 Å
F ×4 at 0.4314 0.7618 0.6593; neighbours 1 Sb at 1.86 Å
F ×4 at 0.5055 0.8684 0.8548; neighbours 1 Sb at 1.86 Å
F ×4 at 0.9208 0.2791 0.7313; neighbours 1 Sb at 1.90 Å
F ×4 at 0.1424 0.1591 0.7309; neighbours 1 Sb at 1.88 Å
F ×4 at 0.0021 0.1304 0.8089; neighbours 1 Sb at 1.88 Å
F ×4 at 0.0642 0.3109 0.6528; neighbours 1 Sb at 1.86 Å
F ×4 at 0.0688 0.3081 0.8117; neighbours 1 Sb at 1.88 Å
F ×4 at 0.9930 0.1330 0.6505; neighbours 1 Sb at 1.87 Å
F ×4 at 0.2817 0.3123 0.0476; neighbours 1 Sb at 1.88 Å
F ×4 at 0.2577 0.2748 0.8266; neighbours 1 Sb at 1.87 Å
F ×4 at 0.3658 0.2064 0.9411; neighbours 1 Sb at 1.88 Å
F ×4 at 0.1734 0.3805 0.9358; neighbours 1 Sb at 1.90 Å
F ×4 at 0.1947 0.1864 0.9519; neighbours 1 Sb at 1.87 Å
F ×4 at 0.3427 0.4013 0.9214; neighbours 1 Sb at 1.87 Å
F ×4 at 0.2860 0.8320 0.9796; neighbours 1 Sb at 1.87 Å
F ×4 at 0.1744 0.5979 0.9159; neighbours 1 Sb at 1.86 Å
F ×4 at 0.3369 0.6488 0.9527; neighbours 1 Sb at 1.91 Å
F ×4 at 0.1214 0.7842 0.9408; neighbours 1 Sb at 1.88 Å
F ×4 at 0.2461 0.7493 0.8406; neighbours 1 Sb at 1.87 Å
F ×4 at 0.2123 0.6820 0.0537; neighbours 1 Sb at 1.88 Å
F ×4 at 0.8313 0.9989 0.9027; neighbours 1 Sb at 1.88 Å
F ×4 at 0.6935 0.0414 0.7165; neighbours 1 Sb at 1.87 Å
F ×4 at 0.7227 0.8890 0.8158; neighbours 1 Sb at 1.88 Å
F ×4 at 0.8021 0.1525 0.8085; neighbours 1 Sb at 1.88 Å
F ×4 at 0.6708 0.0615 0.8711; neighbours 1 Sb at 1.90 Å
F ×4 at 0.8566 0.9820 0.7465; neighbours 1 Sb at 1.87 Å
Se ×4 at 0.9923 0.3848 0.4746; neighbours 2 Se at 2.28 Å
Se ×4 at 0.9454 0.4775 0.5774; neighbours 2 Se at 2.28 Å
Se ×4 at 0.5149 0.4038 0.4445; neighbours 2 Se at 2.28 Å
Se ×4 at 0.6010 0.5278 0.4955; neighbours 2 Se at 2.28 Å
Sb ×4 at 0.0330 0.4512 0.9108; neighbours 4 F at 1.89–2.32 Å
Sb ×4 at 0.4632 0.5632 0.9151; neighbours 3 F at 1.88–2.12 Å
Sb ×4 at 0.7991 0.3732 0.7859; neighbours 3 F at 1.89–2.09 Å
Sb ×4 at 0.6902 0.6464 0.7933; neighbours 4 F at 1.88–2.34 Å
Sb ×4 at 0.4686 0.8162 0.7566; neighbours 6 F at 1.86–1.92 Å
Sb ×4 at 0.0329 0.2206 0.7299; neighbours 6 F at 1.86–1.90 Å
Sb ×4 at 0.2700 0.2928 0.9369; neighbours 6 F at 1.87–1.90 Å
Sb ×4 at 0.2283 0.7163 0.9470; neighbours 6 F at 1.86–1.91 Å
Sb ×4 at 0.7639 0.0197 0.8083; neighbours 6 F at 1.87–1.90 Å
Volume 873.5 Å³ per formula unit, formation energy -116.02 eV per formula unit

---

Li13Ni9O22
Space group P-1 (No. 2), 44 atoms in the conventional cell
Cell: a = 6.299 Å, b = 6.312 Å, c = 9.895 Å, α = 96.14 °, β = 104.39 °, γ = 108.34 °
Li ×2 at 0.0854 0.4497 0.6359; neighbours 6 O at 1.98–2.20 Å
Li ×2 at 0.8249 0.0832 0.7320; neighbours 6 O at 2.01–2.19 Å
Li ×2 at 0.1822 0.9087 0.7740; neighbours 6 O at 2.00–2.07 Å
Li ×2 at 0.2752 0.3637 0.9091; neighbours 6 O at 1.99–2.19 Å
Li ×2 at 0.5386 0.7349 0.8201; neighbours 6 O at 1.98–2.21 Å
Li ×1 at 0.0000 0.0000 0.0000; neighbours 6 O at 2.06–2.21 Å
Li ×2 at 0.6406 0.1807 0.4490; neighbours 6 O at 2.04–2.14 Å
Ni ×2 at 0.4530 0.2688 0.6808; neighbours 6 O at 1.87–2.09 Å
Ni ×2 at 0.9096 0.5440 0.8633; neighbours 6 O at 1.88–2.09 Å
Ni ×2 at 0.6360 0.1803 0.9541; neighbours 6 O at 1.88–1.91 Å
Ni ×2 at 0.2706 0.3627 0.4078; neighbours 6 O at 1.87–1.93 Å
Ni ×1 at 0.0000 0.0000 0.5000; neighbours 6 O at 1.88–1.90 Å
O ×2 at 0.7538 0.3722 0.6515; neighbours 3 Ni at 1.87–2.09 Å, 3 Li at 2.04–2.19 Å
O ×2 at 0.4161 0.5269 0.6029; neighbours 3 Ni at 1.91–1.93 Å, 3 Li at 2.08–2.21 Å
O ×2 at 0.1445 0.1743 0.6885; neighbours 2 Ni at 1.87–1.90 Å, 4 Li at 1.98–2.19 Å
O ×2 at 0.9371 0.2758 0.9298; neighbours 3 Ni at 1.89–2.06 Å, 3 Li at 2.02–2.09 Å
O ×2 at 0.5081 0.0261 0.7598; neighbours 2 Ni at 1.88–1.90 Å, 4 Li at 2.00–2.13 Å
O ×2 at 0.8495 0.7846 0.7838; neighbours 2 Ni at 1.87 Å, 4 Li at 2.01–2.21 Å
O ×2 at 0.6066 0.4411 0.8879; neighbours 3 Ni at 1.88–2.05 Å, 3 Li at 2.06–2.17 Å
O ×2 at 0.2203 0.6426 0.8572; neighbours 2 Ni at 1.88–1.91 Å, 4 Li at 1.99–2.20 Å
O ×2 at 0.3399 0.0841 0.9834; neighbours 2 Ni at 1.88 Å, 4 Li at 1.98–2.10 Å
O ×2 at 0.9743 0.2640 0.4347; neighbours 2 Ni at 1.87–1.89 Å, 4 Li at 2.03–2.11 Å
O ×2 at 0.2952 0.0949 0.4696; neighbours 3 Ni at 1.88–2.09 Å, 3 Li at 2.01–2.14 Å
Volume 354.4 Å³ per formula unit, formation energy -70.26 eV per formula unit

## Relaxed crystal structure (±0.03 eV per atom)

CuGaSe2
Space group I4_1/amd (No. 141), 16 atoms in the conventional cell, origin choice 2
Cell: a = 5.227 Å, c = 10.521 Å
Ga ×4 at 0.5000 0.7500 0.8750
Cu ×4 at 0.0000 0.7500 0.1250
Se ×8 at 0.0000 0.2500 0.1301
Volume 71.9 Å³ per formula unit, formation energy −1.54 eV per formula unit
Same arrangement of atoms: LiNdS2, LiErSe2, LiInSe2, ScUS2